Relaxed crystal structure (computed, ±0.7 kcal/mol per atom)

ZrSe3
Space group P2_1/m (No. 11), 8 atoms in the conventional cell
Cell: a = 5.399 Å, b = 3.734 Å, c = 9.398 Å, β = 97.54 °
Zr ×2 at 0.7856 0.2500 0.6575; neighbours 8 Se at 2.72–2.87 Å
Se ×2 at 0.6131 0.7500 0.8346; neighbours 1 Se at 2.34 Å, 2 Zr at 2.74 Å
Se ×2 at 0.0452 0.7500 0.8290; neighbours 1 Se at 2.34 Å, 2 Zr at 2.73 Å
Se ×2 at 0.7371 0.7500 0.4451; neighbours 4 Zr at 2.72–2.87 Å
Volume 93.9 Å³ per formula unit, formation energy -114 kcal/mol


Relaxed crystal structures (±3 kJ/mol per atom)

Zr2Se3
Space group C2/m (No. 12), 20 atoms in the conventional cell
Cell: a = 6.453 Å, b = 11.195 Å, c = 6.575 Å, β = 109.13 °
Zr ×4; neighbours 6 Se at 2.63–2.75 Å
Zr ×2; neighbours 6 Se at 2.64–2.74 Å
Zr ×2; neighbours 6 Se at 2.65–2.67 Å
Se ×4; neighbours 4 Zr at 2.64–2.74 Å
Se ×8; neighbours 4 Zr at 2.63–2.75 Å
Volume 112.2 Å³ per formula unit, formation energy -757 kJ/mol

Si
Space group Fm-3m (No. 225), 4 atoms in the conventional cell
Cell: a = 3.852 Å
Si ×4
Volume 14.3 Å³ per formula unit, formation energy 62 kJ/mol
Same arrangement of atoms: Ar, Kr, Ge, Ne

Si
Space group P6/mmm (No. 191), 1 atoms in the conventional cell
Cell: a = 2.645 Å, c = 2.457 Å
Si ×1; neighbours 8 Si at 2.46–2.64 Å
Volume 14.9 Å³ per formula unit, formation energy 38 kJ/mol
Same arrangement of atoms: Ni, Hg, Ba

Si
Space group P6_3/mmc (No. 194), 4 atoms in the conventional cell
Cell: a = 3.815 Å, c = 6.312 Å
Si ×4; neighbours 4 Si at 2.34–2.36 Å
Volume 19.9 Å³ per formula unit, formation energy 1 kJ/mol
Same arrangement of atoms: Ge, C

Si
Space group Pm-3n (No. 223), 46 atoms in the conventional cell
Cell: a = 10.140 Å
Si ×24; neighbours 4 Si at 2.35–2.37 Å
Si ×6; neighbours 4 Si at 2.37 Å
Si ×16; neighbours 4 Si at 2.33–2.35 Å
Volume 22.7 Å³ per formula unit, formation energy 11 kJ/mol
Same arrangement of atoms: Sn

Si
Space group P6/mmm (No. 191), 40 atoms in the conventional cell
Cell: a = 10.128 Å, c = 10.294 Å
Si ×12; neighbours 4 Si at 2.31–2.36 Å
Si ×12; neighbours 4 Si at 2.35–2.42 Å
Si ×6; neighbours 4 Si at 2.32–2.36 Å
Si ×4; neighbours 4 Si at 2.31 Å
Si ×6; neighbours 4 Si at 2.38–2.45 Å
Volume 22.9 Å³ per formula unit, formation energy 13 kJ/mol

Si
Space group Pa-3 (No. 205), 232 atoms in the conventional cell
Cell: a = 17.492 Å
Si ×24; neighbours 4 Si at 2.36–2.38 Å
Si ×24; neighbours 4 Si at 2.31–2.36 Å
Si ×24; neighbours 4 Si at 2.34–2.38 Å
Si ×24; neighbours 4 Si at 2.35–2.42 Å
Si ×24; neighbours 4 Si at 2.35–2.37 Å
Si ×24; neighbours 4 Si at 2.31–2.35 Å
Si ×24; neighbours 4 Si at 2.35–2.42 Å
Si ×24; neighbours 4 Si at 2.37–2.39 Å
Si ×24; neighbours 4 Si at 2.30–2.31 Å
Si ×8; neighbours 4 Si at 2.32–2.36 Å
Si ×8; neighbours 4 Si at 2.32–2.35 Å
Volume 23.1 Å³ per formula unit, formation energy 18 kJ/mol

Si
Space group Cmcm (No. 63), 24 atoms in the conventional cell
Cell: a = 3.810 Å, b = 10.675 Å, c = 12.623 Å
Si ×8; neighbours 4 Si at 2.33–2.37 Å
Si ×8; neighbours 4 Si at 2.34–2.37 Å
Si ×8; neighbours 4 Si at 2.33–2.37 Å
Volume 21.4 Å³ per formula unit, formation energy 12 kJ/mol